Relaxed crystal structures (calculated, from a machine-learned potential, ±0.05 eV per atom)

### Zr10NiSnSb4
Space group I422 (No. 97), 32 atoms in the conventional cell
Cell: a = 11.059 Å, c = 5.503 Å
Zr ×16 at 0.2169 0.0767 0.2574
Zr ×4 at 0.5000 0.0000 0.0000
Ni ×2 at 0.0000 0.0000 0.5000
Sn ×2 at 0.5000 0.5000 0.5000
Sb ×8 at 0.6635 0.1635 0.2500
Volume 336.5 Å³ per formula unit, formation energy -12.02 eV per formula unit

---

### TbNiSb2
Space group P4/nmm (No. 129), 8 atoms in the conventional cell, origin choice 2
Cell: a = 4.298 Å, c = 9.358 Å
Tb ×2 at 0.7500 0.7500 0.7414
Ni ×2 at 0.2500 0.7500 0.5000
Sb ×2 at 0.2500 0.7500 0.0000
Sb ×2 at 0.7500 0.7500 0.3559
Volume 86.4 Å³ per formula unit, formation energy -3.33 eV per formula unit

---

### TbNi2Sb2
Space group P4/nmm (No. 129), 10 atoms in the conventional cell, origin choice 2
Cell: a = 4.360 Å, c = 9.974 Å
Tb ×2 at 0.7500 0.7500 0.2367
Ni ×2 at 0.7500 0.2500 0.0000
Ni ×2 at 0.7500 0.7500 0.6267
Sb ×2 at 0.7500 0.2500 0.5000
Sb ×2 at 0.7500 0.7500 0.8718
Volume 94.8 Å³ per formula unit, formation energy -3.41 eV per formula unit

---

### Tb2NiSb4
Space group P-4m2 (No. 115), 7 atoms in the conventional cell
Cell: a = 4.283 Å, c = 9.231 Å
Tb ×2 at 0.0000 0.5000 0.2351
Ni ×1 at 0.0000 0.0000 0.0000
Sb ×1 at 0.0000 0.0000 0.5000
Sb ×1 at 0.5000 0.5000 0.5000
Sb ×2 at 0.0000 0.5000 0.8673
Volume 169.4 Å³ per formula unit, formation energy -6.17 eV per formula unit